Crystal structures (calculated, from a machine-learned potential, ±5 kJ/mol per atom)

### KAuC2
Space group P4/mmm (No. 123), 4 atoms in the conventional cell
Cell: a = 4.204 Å, c = 5.209 Å
K ×1; neighbours 8 C at 3.04 Å, 8 Au at 3.95 Å, 4 K at 4.20 Å
Au ×1; neighbours 2 C at 1.99 Å, 8 K at 3.95 Å
C ×2; neighbours 1 C at 1.24 Å, 1 Au at 1.99 Å, 4 K at 3.04 Å
Volume 92.1 Å³ per formula unit, formation energy 79 kJ/mol
Same arrangement of atoms: KAgC2

### KAuC2N2
Space group P1 (No. 1), 18 atoms in the conventional cell
Cell: a = 7.564 Å, b = 8.054 Å, c = 8.272 Å, α = 79.31 °, β = 63.75 °, γ = 69.20 °
K ×1; neighbours 3 N at 2.80–3.01 Å
K ×1; neighbours 4 N at 2.98–3.09 Å
K ×1; neighbours 3 N at 2.83–3.02 Å
Au ×1
Au ×1
Au ×1
C ×1; neighbours 1 N at 1.16 Å, 1 C at 1.38 Å
C ×1; neighbours 1 N at 1.16 Å, 1 C at 1.39 Å
C ×1; neighbours 1 N at 1.16 Å, 1 C at 1.39 Å
C ×1; neighbours 1 N at 1.16 Å, 1 C at 1.38 Å
C ×1; neighbours 1 N at 1.16 Å, 1 C at 1.39 Å
C ×1; neighbours 1 N at 1.16 Å, 1 C at 1.39 Å
N ×1; neighbours 1 C at 1.16 Å, 2 K at 2.84–3.09 Å
N ×1; neighbours 1 C at 1.16 Å, 1 K at 2.80 Å
N ×1; neighbours 1 C at 1.16 Å, 2 K at 2.83–3.05 Å
N ×1; neighbours 1 C at 1.16 Å, 1 K at 3.01 Å
N ×1; neighbours 1 C at 1.16 Å, 2 K at 2.99–3.03 Å
N ×1; neighbours 1 C at 1.16 Å, 2 K at 2.98–3.02 Å
Volume 140.8 Å³ per formula unit, formation energy 303 kJ/mol

### KAuC2N2
Space group R-3 (No. 148), 54 atoms in the conventional cell
Cell: a = 7.129 Å, c = 26.630 Å
K ×3; neighbours 6 N at 2.80 Å
K ×6; neighbours 6 N at 2.79–2.84 Å
Au ×9; neighbours 2 C at 1.98 Å
C ×18; neighbours 1 N at 1.17 Å, 1 Au at 1.98 Å
N ×18; neighbours 1 C at 1.17 Å, 3 K at 2.79–2.84 Å
Volume 130.3 Å³ per formula unit, formation energy -47 kJ/mol

### LiAuC2
Space group P-6m2 (No. 187), 4 atoms in the conventional cell
Cell: a = 3.739 Å, c = 5.214 Å
Li ×1; neighbours 6 C at 2.25 Å
Au ×1; neighbours 2 C at 1.99 Å
C ×2; neighbours 1 C at 1.24 Å, 1 Au at 1.99 Å, 3 Li at 2.25 Å
Volume 63.1 Å³ per formula unit, formation energy 96 kJ/mol

---

Crystal structure

ZnAu2C4N4
Space group P6_222 (No. 180), 66 atoms in the conventional cell
Cell: a = 8.324 Å, c = 21.131 Å
Zn ×6 at 0.5000 0.0000 0.3741; neighbours 4 N at 1.96 Å
Au ×12 at 0.3170 0.3160 0.2071; neighbours 2 C at 1.98 Å, 2 Au at 3.06–3.13 Å
C ×12 at 0.2162 0.8204 0.9448; neighbours 1 N at 1.16 Å, 1 Au at 1.98 Å
C ×12 at 0.5988 0.8177 0.8040; neighbours 1 N at 1.16 Å, 1 Au at 1.98 Å
N ×12 at 0.7091 0.1538 0.4305; neighbours 1 C at 1.16 Å, 1 Zn at 1.97 Å
N ×12 at 0.2883 0.8509 0.6819; neighbours 1 C at 1.16 Å, 1 Zn at 1.96 Å
Volume 211.3 Å³ per formula unit, formation energy 283 kJ/mol